Relaxed crystal structures (calculated, ±0.05 eV/atom)

Mg6CeZn
Space group Pm (No. 6), 8 atoms in the conventional cell
Cell: a = 6.322 Å, b = 4.884 Å, c = 6.498 Å, β = 108.87 °
Ce ×1 at 0.6430 0.5000 0.9054
Mg ×1 at 0.8457 0.0000 0.6839
Mg ×1 at 0.3249 0.0000 0.5962
Mg ×1 at 0.3642 0.0000 0.1077
Mg ×1 at 0.6742 0.5000 0.4055
Mg ×1 at 0.1495 0.5000 0.3066
Mg ×1 at 0.1186 0.5000 0.7942
Zn ×1 at 0.8799 0.0000 0.2005
Volume 189.8 Å³ per formula unit, formation energy -0.028 eV/atom

Li4Cr3Fe5O16
Space group Cm (No. 8), 56 atoms in the conventional cell
Cell: a = 9.863 Å, b = 5.716 Å, c = 9.372 Å, β = 90.42 °
Li ×2 at 0.1707 0.5000 0.1074
Li ×2 at 0.4981 0.5000 0.0036
Li ×2 at 0.4929 0.5000 0.5038
Li ×2 at 0.8369 0.5000 0.6062
Cr ×4 at 0.0861 0.2556 0.7858
Cr ×2 at 0.6685 0.5000 0.2864
Fe ×2 at 0.1616 0.5000 0.5069
Fe ×2 at 0.3308 0.5000 0.7849
Fe ×2 at 0.8327 0.5000 0.0042
Fe ×4 at 0.9138 0.2544 0.2852
O ×4 at 0.0748 0.2437 0.3985
O ×2 at 0.0188 0.5000 0.6623
O ×2 at 0.1726 0.5000 0.8964
O ×2 at 0.4972 0.5000 0.6892
O ×2 at 0.4943 0.5000 0.1896
O ×4 at 0.2448 0.2790 0.6642
O ×2 at 0.6624 0.5000 0.9017
O ×2 at 0.3345 0.5000 0.3931
O ×4 at 0.7637 0.2744 0.1662
O ×2 at 0.8379 0.5000 0.3934
O ×4 at 0.9177 0.2423 0.8975
O ×2 at 0.9834 0.5000 0.1683
Volume 264.2 Å³ per formula unit, formation energy -1.878 eV/atom

Relaxed crystal structures (±0.7 kcal/mol per atom)

### SmPtF7
Space group P2_1/c (No. 14), 36 atoms in the conventional cell
Cell: a = 8.948 Å, b = 5.481 Å, c = 12.014 Å, β = 118.17 °
Sm ×4; neighbours 8 F at 2.22–2.41 Å
Pt ×4; neighbours 6 F at 1.92 Å
F ×4; neighbours 1 Pt at 1.93 Å, 1 Sm at 2.41 Å
F ×4; neighbours 1 Pt at 1.93 Å, 1 Sm at 2.33 Å
F ×4; neighbours 1 Pt at 1.93 Å, 1 Sm at 2.33 Å
F ×4; neighbours 1 Pt at 1.92 Å, 1 Sm at 2.38 Å
F ×4; neighbours 1 Pt at 1.92 Å, 1 Sm at 2.35 Å
F ×4; neighbours 1 Pt at 1.92 Å, 1 Sm at 2.30 Å
F ×4; neighbours 2 Sm at 2.22–2.24 Å
Volume 129.9 Å³ per formula unit, formation energy −563 kcal/mol

### Pr2I2O
Space group R-3m (No. 166), 15 atoms in the conventional cell
Cell: a = 3.870 Å, c = 31.404 Å
Pr ×6; neighbours 3 O at 2.58 Å, 3 I at 3.15 Å
I ×6; neighbours 3 Pr at 3.15 Å
O ×3; neighbours 6 Pr at 2.58 Å
Volume 135.8 Å³ per formula unit, formation energy −236 kcal/mol
Same arrangement of atoms: Cd2MnN2

### Na18Ca16Nb8Si9S27O144
Space group P1 (No. 1), 222 atoms in the conventional cell
Cell: a = 8.904 Å, b = 15.267 Å, c = 22.814 Å, α = 90.60 °, β = 90.05 °, γ = 90.08 °
Na: neighbours 4 to 8 O at 2.19–3.04 Å
Ca: neighbours 6 to 8 O at 2.16–3.08 Å
Nb: neighbours 6 O at 1.80–2.15 Å
Si: neighbours 4 O at 1.56–1.76 Å
S: neighbours 4 O at 1.43–1.56 Å
O: neighbours 0 to 1 Si at 1.56–1.76 Å, 0 to 2 Ca at 2.16–3.08 Å, 0 to 3 Na at 2.19–3.04 Å, 0 to 1 S at 1.43–1.56 Å, 0 to 1 Nb at 1.80–2.15 Å
Volume 3101.0 Å³ per formula unit, formation energy −12035 kcal/mol

### CaMn2P2O8
Space group C2/c (No. 15), 104 atoms in the conventional cell
Cell: a = 16.400 Å, b = 5.104 Å, c = 17.513 Å, β = 116.38 °
Ca ×8; neighbours 7 O at 2.30–2.73 Å
Mn ×8; neighbours 5 O at 2.06–2.21 Å
Mn ×4; neighbours 6 O at 2.11–2.38 Å
Mn ×4; neighbours 4 O at 2.03–2.06 Å
P ×8; neighbours 4 O at 1.52–1.56 Å
P ×8; neighbours 4 O at 1.52–1.55 Å
O ×8; neighbours 1 P at 1.53 Å, 1 Mn at 2.13 Å, 1 Ca at 2.38 Å
O ×8; neighbours 1 P at 1.52 Å, 1 Mn at 2.06 Å, 1 Ca at 2.37 Å
O ×8; neighbours 1 P at 1.55 Å, 2 Mn at 2.21–2.38 Å
O ×8; neighbours 1 P at 1.55 Å, 2 Mn at 2.11–2.16 Å, 1 Ca at 2.73 Å
O ×8; neighbours 1 P at 1.54 Å, 1 Mn at 2.03 Å, 1 Ca at 2.70 Å
O ×8; neighbours 1 P at 1.54 Å, 1 Mn at 2.12 Å, 1 Ca at 2.34 Å
O ×8; neighbours 1 P at 1.56 Å, 2 Mn at 2.06–2.14 Å
O ×8; neighbours 1 P at 1.52 Å, 2 Ca at 2.30–2.38 Å
Volume 164.2 Å³ per formula unit, formation energy −823 kcal/mol